# Relaxed crystal structure (computed, from a machine-learned potential, ±0.05 eV/atom)

NdRu4Sn6
Space group I-42m (No. 121), 22 atoms in the conventional cell
Cell: a = 6.845 Å, c = 9.738 Å
Nd ×2 at 0.5000 0.5000 0.0000
Sn ×8 at 0.6782 0.6782 0.2949
Sn ×4 at 0.5000 0.0000 0.0000
Ru ×8 at 0.8288 0.8288 0.0787
Volume 228.1 Å³ per formula unit, formation energy -0.410 eV/atom